## Relaxed crystal structures (computed, from a machine-learned potential, ±5 kJ/mol per atom)

### Na2Al2H2Si3O10
Space group Fdd2 (No. 43), 152 atoms in the conventional cell
Cell: a = 17.500 Å, b = 18.201 Å, c = 6.619 Å
Na ×16 at 0.7313 0.9604 0.9201
Al ×16 at 0.5327 0.9038 0.8711
Si ×16 at 0.6498 0.7819 0.8735
Si ×8 at 0.0000 0.5000 0.4938
H ×16 at 0.5917 0.8336 0.4053
O ×16 at 0.7057 0.8454 0.7903
O ×16 at 0.5618 0.8110 0.8863
O ×16 at 0.6019 0.9624 0.9724
O ×16 at 0.6747 0.7572 0.0995
O ×16 at 0.7583 0.8229 0.3779
Volume 263.6 Å³ per formula unit, formation energy -4640 kJ/mol

---

### Li6MnV3P6O24
Space group P1 (No. 1), 40 atoms in the conventional cell
Cell: a = 8.333 Å, b = 8.345 Å, c = 8.825 Å, α = 62.12 °, β = 62.27 °, γ = 60.08 °
Li ×1 at 0.7293 0.0778 0.8543
Li ×1 at 0.0779 0.3403 0.8491
Li ×1 at 0.3407 0.7280 0.8521
Li ×1 at 0.6690 0.2658 0.1461
Li ×1 at 0.9213 0.6730 0.1444
Li ×1 at 0.2651 0.9178 0.1443
Mn ×1 at 0.6487 0.6487 0.0548
V ×1 at 0.3509 0.3508 0.9474
V ×1 at 0.8547 0.8527 0.4380
V ×1 at 0.1452 0.1470 0.5585
P ×1 at 0.0432 0.7548 0.7496
P ×1 at 0.4531 0.0416 0.7482
P ×1 at 0.7543 0.4523 0.7496
P ×1 at 0.2453 0.5367 0.2516
P ×1 at 0.5369 0.9684 0.2507
P ×1 at 0.9677 0.2462 0.2490
O ×1 at 0.8559 0.7977 0.9076
O ×1 at 0.1679 0.5371 0.8034
O ×1 at 0.4865 0.1697 0.8035
O ×1 at 0.4382 0.8556 0.9067
O ×1 at 0.7972 0.4377 0.9095
O ×1 at 0.9985 0.8088 0.5821
O ×1 at 0.2503 0.1495 0.7163
O ×1 at 0.6122 0.9985 0.5826
O ×1 at 0.5376 0.4884 0.8027
O ×1 at 0.8776 0.2494 0.7208
O ×1 at 0.8053 0.6110 0.5848
O ×1 at 0.1536 0.8759 0.7200
O ×1 at 0.8674 0.1229 0.2706
O ×1 at 0.1640 0.3942 0.4207
O ×1 at 0.1211 0.7430 0.2664
O ×1 at 0.4584 0.4887 0.2123
O ×1 at 0.3921 0.0224 0.4202
O ×1 at 0.7424 0.8697 0.2678
O ×1 at 0.0269 0.1663 0.4205
O ×1 at 0.2116 0.5383 0.0900
O ×1 at 0.5399 0.1602 0.0900
O ×1 at 0.4878 0.8448 0.2092
O ×1 at 0.8449 0.4589 0.2135
O ×1 at 0.1592 0.2094 0.0914
Volume 448.0 Å³ per formula unit, formation energy -10047 kJ/mol

---

### ZrH36C16N4O16
Space group P2_1 (No. 4), 146 atoms in the conventional cell
Cell: a = 11.102 Å, b = 10.057 Å, c = 11.632 Å, β = 104.72 °
Zr: neighbours 6 O at 2.12–2.18 Å, 2 N at 2.45 Å
H: neighbours 0 to 1 C at 1.08 Å, 0 to 1 N at 1.03 Å, 0 to 1 O at 0.97 Å
C: neighbours 0 to 2 O at 1.23–1.30 Å, 0 to 1 C at 1.51 Å, 0 to 3 H at 1.08 Å, 0 to 1 N at 1.47 Å
N: neighbours 2 to 3 C at 1.47 Å, 0 to 1 Zr at 2.45 Å, 0 to 2 H at 1.03 Å
O: neighbours 0 to 2 H at 0.97 Å, 0 to 1 C at 1.23–1.30 Å, 0 to 1 Zr at 2.12–2.18 Å
Volume 628.0 Å³ per formula unit, formation energy -5099 kJ/mol

---

### Pt3Sb
Space group Fm-3m (No. 225), 16 atoms in the conventional cell
Cell: a = 6.398 Å
Sb ×4 at 0.5000 0.0000 0.5000
Pt ×8 at 0.7500 0.7500 0.2500
Pt ×4 at 0.0000 0.0000 0.5000
Volume 65.5 Å³ per formula unit, formation energy -36 kJ/mol
Same arrangement of atoms: Li3Ge, PmCd3, Rb3Pr, V3Mn

---

### ZnC6P3N2O12
Space group P2_1 (No. 4), 96 atoms in the conventional cell
Cell: a = 9.476 Å, b = 9.272 Å, c = 12.810 Å, β = 92.02 °
Zn ×2 at 0.3565 0.7208 0.3590
Zn ×2 at 0.1323 0.2390 0.8155
P ×2 at 0.0998 0.8295 0.4812
P ×2 at 0.3410 0.1986 0.0229
P ×2 at 0.1355 0.9408 0.2113
P ×2 at 0.3358 0.0705 0.6691
P ×2 at 0.9861 0.4066 0.1556
P ×2 at 0.3757 0.4654 0.6683
C ×2 at 0.9298 0.8189 0.6440
C ×2 at 0.5442 0.2967 0.1180
C ×2 at 0.8385 0.6974 0.6892
C ×2 at 0.6354 0.3565 0.1878
C ×2 at 0.7246 0.9235 0.6901
C ×2 at 0.5851 0.1475 0.0938
C ×2 at 0.6799 0.7439 0.5322
C ×2 at 0.8558 0.2699 0.1361
C ×2 at 0.7044 0.7669 0.7178
C ×2 at 0.6589 0.1210 0.2104
C ×2 at 0.7362 0.8718 0.5139
C ×2 at 0.8089 0.1891 0.0565
N ×2 at 0.2554 0.7533 0.7823
N ×2 at 0.2928 0.1839 0.3733
N ×2 at 0.8208 0.9250 0.6009
N ×2 at 0.7095 0.1078 0.0331
O ×2 at 0.2283 0.8399 0.2692
O ×2 at 0.2499 0.2005 0.6931
O ×2 at 0.0192 0.7567 0.5761
O ×2 at 0.4125 0.3341 0.0820
O ×2 at 0.2270 0.7359 0.4708
O ×2 at 0.3043 0.2425 0.9159
O ×2 at 0.9988 0.4020 0.2825
O ×2 at 0.4308 0.6226 0.7031
O ×2 at 0.0003 0.8667 0.3957
O ×2 at 0.4640 0.0838 0.0483
O ×2 at 0.0885 0.0863 0.2674
O ×2 at 0.3691 0.9925 0.7792
O ×2 at 0.2547 0.9959 0.1319
O ×2 at 0.2462 0.9415 0.6180
O ×2 at 0.3187 0.5300 0.2693
O ×2 at 0.4931 0.3651 0.6679
O ×2 at 0.1179 0.3729 0.1047
O ×2 at 0.2759 0.4861 0.7673
O ×2 at 0.5311 0.5905 0.3874
O ×2 at 0.9955 0.3875 0.8426
O ×2 at 0.1544 0.9853 0.5297
O ×2 at 0.2081 0.1187 0.0688
O ×2 at 0.7210 0.9676 0.4318
O ×2 at 0.0801 0.0513 0.8619
Volume 281.2 Å³ per formula unit, formation energy -2000 kJ/mol

---

### PmRh2Sn
Space group Fm-3m (No. 225), 16 atoms in the conventional cell
Cell: a = 6.642 Å
Pm ×4 at 0.0000 0.0000 0.0000
Sn ×4 at 0.0000 0.0000 0.5000
Rh ×8 at 0.2500 0.7500 0.2500
Volume 73.3 Å³ per formula unit, formation energy -295 kJ/mol
Same arrangement of atoms: YZrTc2, DyThTc2, ZrCo2Ga, LiTmPt2

---

### Na8Ca3TiSi3S3O24
Space group P1 (No. 1), 126 atoms in the conventional cell
Cell: a = 9.022 Å, b = 9.191 Å, c = 21.497 Å, α = 89.89 °, β = 89.89 °, γ = 60.98 °
Na: neighbours 6 to 9 O at 2.18–3.05 Å
Ca: neighbours 6 to 8 O at 2.15–3.01 Å
Ti: neighbours 6 O at 1.77–2.22 Å
Si: neighbours 4 O at 1.58–1.72 Å
S: neighbours 4 O at 1.45–1.52 Å
O: neighbours 0 to 1 S at 1.45–1.52 Å, 0 to 2 Ca at 2.15–3.01 Å, 0 to 4 Na at 2.18–3.05 Å, 0 to 1 Si at 1.58–1.72 Å, 0 to 1 Ti at 1.77–2.22 Å
Volume 519.6 Å³ per formula unit, formation energy -10368 kJ/mol

---

### BeN6O14
Space group P1 (No. 1), 42 atoms in the conventional cell
Cell: a = 6.663 Å, b = 7.581 Å, c = 12.144 Å, α = 93.70 °, β = 93.02 °, γ = 100.86 °
Be ×1 at 0.0990 0.1072 0.9840
Be ×1 at 0.1810 0.5212 0.5312
N ×1 at 0.4710 0.4974 0.5988
N ×1 at 0.0160 0.7433 0.2791
N ×1 at 0.9888 0.6124 0.6906
N ×1 at 0.0357 0.0786 0.7775
N ×1 at 0.3931 0.6285 0.2162
N ×1 at 0.8010 0.8597 0.0276
N ×1 at 0.1838 0.8181 0.9414
N ×1 at 0.0172 0.2554 0.4136
N ×1 at 0.0543 0.4781 0.8567
N ×1 at 0.0222 0.9609 0.5223
N ×1 at 0.2600 0.3590 0.1316
N ×1 at 0.5216 0.0305 0.3333
O ×1 at 0.5320 0.0518 0.7953
O ×1 at 0.8309 0.7371 0.2856
O ×1 at 0.9408 0.1239 0.7001
O ×1 at 0.4997 0.9389 0.7116
O ×1 at 0.8554 0.9191 0.4985
O ×1 at 0.5409 0.2155 0.7776
O ×1 at 0.2719 0.2435 0.1928
O ×1 at 0.1743 0.3119 0.0328
O ×1 at 0.3008 0.3978 0.6154
O ×1 at 0.1884 0.0037 0.5481
O ×1 at 0.0830 0.6905 0.1895
O ×1 at 0.0920 0.4303 0.4146
O ×1 at 0.1415 0.8023 0.3599
O ×1 at 0.5052 0.1586 0.3925
O ×1 at 0.7286 0.3639 0.1386
O ×1 at 0.9261 0.5227 0.8935
O ×1 at 0.6716 0.7540 0.0609
O ×1 at 0.4199 0.5903 0.2996
O ×1 at 0.6795 0.3089 0.0435
O ×1 at 0.9390 0.1886 0.3255
O ×1 at 0.4378 0.6180 0.5364
O ×1 at 0.0410 0.6432 0.5903
O ×1 at 0.8694 0.6986 0.7257
O ×1 at 0.3031 0.7247 0.9117
O ×1 at 0.9079 0.9984 0.0709
O ×1 at 0.2670 0.9822 0.9760
O ×1 at 0.9700 0.1279 0.8735
O ×1 at 0.5275 0.0033 0.2358
Volume 299.9 Å³ per formula unit, formation energy -373 kJ/mol

---

## Relaxed crystal structure (±0.7 kcal/mol per atom)

### Mg2MnTa2O8
Space group C2/c (No. 15), 52 atoms in the conventional cell
Cell: a = 19.165 Å, b = 5.943 Å, c = 5.161 Å, β = 90.43 °
Mg ×8 at 0.7722 0.3583 0.7546; neighbours 6 O at 1.96–2.42 Å
Ta ×8 at 0.6181 0.3365 0.7436; neighbours 6 O at 1.82–2.32 Å
Mn ×4 at 0.5000 0.8428 0.7500; neighbours 6 O at 2.14–2.21 Å
O ×8 at 0.5729 0.3938 0.0741; neighbours 2 Ta at 1.95–2.02 Å, 1 Mn at 2.19 Å
O ×8 at 0.5612 0.1270 0.5957; neighbours 1 Ta at 1.82 Å, 2 Mn at 2.14–2.21 Å
O ×8 at 0.6870 0.3980 0.4532; neighbours 3 Mg at 2.02–2.42 Å, 2 Ta at 2.04–2.32 Å
O ×8 at 0.6924 0.8556 0.3806; neighbours 1 Ta at 1.95 Å, 3 Mg at 1.96–2.09 Å
Volume 146.9 Å³ per formula unit, formation energy -897 kcal/mol